## Mixtures of solids and their lowest-energy products at 0 K (calculated, from a machine-learned potential)

AuBr3 + GdBr3: no products of lower energy found
Cr2Te3 + 2 Ho = 2 Cr + Ho2Te3   -149 ± 6 kcal/mol
OsSe2 + Fe = Os + FeSe2   -9 ± 4 kcal/mol
ZnO + CoO: no products of lower energy found
PmBr3 + Ta: no products of lower energy found
SbBr3 + Pr = Sb + PrBr3   -143 ± 2 kcal/mol

---

FeBr3 + Au: no products of lower energy found
3 CdBr2 + 2 Al ⟶ 3 Cd + 2 AlBr3   -79 ± 20 kJ/mol
Rh2O3 + 6 Li ⟶ 2 Rh + 3 Li2O   -1389 ± 20 kJ/mol
7 SbF5 + 3 GeF2 ⟶ 3 GeF4 + Sb7F29   -720 ± 30 kJ/mol
IrBr3 + 3 Li ⟶ Ir + 3 LiBr   -891 ± 13 kJ/mol
NaI + SnI4: no products of lower energy found
Sc2Se3 + Mo: no products of lower energy found
CaTe + Y2Te3: no products of lower energy found